Isostructural MgL2S4, L = Ce, Nd, Pm and Gd, I-42d (No. 122) (computed, ±3 kJ/mol per atom)

compound,a (Å),c (Å),L–S distance (Å),energy of formation (kJ/mol)
MgCe2S4,8.284,8.821,2.78,-1462
MgNd2S4,8.217,8.697,2.75,-1445
MgPm2S4,8.196,8.650,2.74,-1461
MgGd2S4,8.126,8.545,2.70,-1434


Mixtures of solids and their lowest-energy products at 0 K

3 MgS + 2 Ac -> 3 Mg + Ac2S3   -189 ± 70 kJ/mol
4 CsCl + 2 HgCl2 -> Cs3HgCl5 + CsHgCl3   -59 ± 10 kJ/mol
CCl4 + 4 Na -> C + 4 NaCl   -1509 ± 17 kJ/mol
17 SnF4 + 34 Ni -> 22 NiF2 + 3 Sn3F8 + 4 Ni3Sn2   -2064 ± 80 kJ/mol


Reactions of solids, 0 K

3 MgS + 2 GaF3 -> 3 MgF2 + Ga2S3   −124 ± 7 kcal/mol
3 K2O + Sc2Se3 -> 3 K2Se + Sc2O3   −247 ± 10 kcal/mol
Ga2S3 + Y2O3 -> Ga2O3 + Y2S3   16 ± 5 kcal/mol
2 Sc2S3 + 3 ZrF4 -> 4 ScF3 + 3 ZrS2   −55 ± 13 kcal/mol


Mg2A3XS8, space group R-3m: lattice parameter a in Å (±0.7%)

| A \ X | Cr | Mo | W |
| --- | --- | --- | --- |
| Sc | 7.43 |  | 7.48 |
| Y | 7.71 | 7.76 | 7.76 |
| La | 8.01 | 8.05 | 8.05 |


Isostructural MgX2S4, X = La, Ce, Pr, Nd, Pm, Tb, Er, Tm and Lu, Pnma (No. 62) (±0.7 kcal/mol per atom)

- MgLa2S4: a 14.032 Å, b 8.354 Å, c 6.652 Å, X–S distance 2.85 Å, formation energy -351 kcal/mol
- MgCe2S4: a 13.881 Å, b 8.243 Å, c 6.619 Å, X–S distance 2.82 Å, formation energy -348 kcal/mol
- MgPr2S4: a 13.778 Å, b 8.176 Å, c 6.597 Å, X–S distance 2.80 Å, formation energy -343 kcal/mol
- MgNd2S4: a 13.726 Å, b 8.119 Å, c 6.576 Å, X–S distance 2.78 Å, formation energy -344 kcal/mol
- MgPm2S4: a 13.679 Å, b 8.069 Å, c 6.562 Å, X–S distance 2.77 Å, formation energy -350 kcal/mol
- MgTb2S4: a 13.422 Å, b 7.878 Å, c 6.506 Å, X–S distance 2.71 Å, formation energy -347 kcal/mol
- MgEr2S4: a 13.330 Å, b 7.787 Å, c 6.434 Å, X–S distance 2.67 Å, formation energy -354 kcal/mol
- MgTm2S4: a 13.277 Å, b 7.749 Å, c 6.425 Å, X–S distance 2.65 Å, formation energy -351 kcal/mol
- MgLu2S4: a 13.147 Å, b 7.667 Å, c 6.414 Å, X–S distance 2.63 Å, formation energy -347 kcal/mol


Crystal structures of MgSO3 (±3 kJ/mol)

a) R-3, 58.0 Å³ per formula unit, relative energy 0.0 kJ/mol; a = 12.514 Å, c = 7.702 Å
   Mg: 6 O at 2.06–2.15 Å
   S: 3 O at 1.53 Å
   O: 1 S at 1.53 Å, 2 Mg at 2.06–2.15 Å

b) P2_1/c, 61.2 Å³ per formula unit, relative energy 7.2 kJ/mol; a = 5.252 Å, b = 11.879 Å, c = 7.985 Å, β = 100.6 °
   Mg: 6 O at 2.05–2.28 Å
   S: 3 O at 1.52–1.54 Å
   O: 1 S at 1.52–1.54 Å, 2 Mg at 2.05–2.28 Å

c) P2_1/c, 58.9 Å³ per formula unit, relative energy 14.6 kJ/mol; a = 4.258 Å, b = 8.664 Å, c = 6.398 Å, β = 92.5 °
   Mg: 6 O at 2.06–2.38 Å
   S: 3 O at 1.53 Å
   O: 1 S at 1.53 Å, 2 Mg at 2.06–2.38 Å


Crystal structures of MgSO9 (±7 meV/atom)

1) P1, 157.7 Å³ per formula unit, energy above the lowest 0 meV/atom
   Mg: 6 O at 2.00–2.21 Å
   S: 4 O at 1.41–1.76 Å
   O: 0 to 1 S at 1.41–1.76 Å, 0 to 2 Mg at 2.00–2.21 Å, 0 to 1 O at 1.21–1.35 Å
2) P1, 176.3 Å³ per formula unit, energy above the lowest 213 meV/atom
   Mg: 5 O at 1.97–2.14 Å
   S: 3 O at 1.47–1.94 Å
   O: 0 to 1 S at 1.47–1.94 Å, 0 to 2 Mg at 1.97–2.14 Å, 0 to 1 O at 1.21–1.30 Å
3) P1, 166.0 Å³ per formula unit, energy above the lowest 254 meV/atom
   Mg: 5 O at 1.92–2.52 Å
   S: 3 O at 1.48–1.66 Å
   O: 0 to 1 O at 1.20–1.49 Å, 0 to 2 Mg at 1.92–2.52 Å, 0 to 1 S at 1.48–1.66 Å


Isostructural Mg2RS4, R = Si, Ge and Sn, Pnma (No. 62) (±0.03 eV/atom)

Mg2SiS4: a 12.624 Å; b 7.378 Å; c 5.893 Å; R–S distance 2.10 Å; energy of formation -1.384 eV/atom. Mg2GeS4: a 12.728 Å; b 7.401 Å; c 5.988 Å; R–S distance 2.18 Å; energy of formation -1.229 eV/atom. Mg2SnS4: a 12.891 Å; b 7.474 Å; c 6.195 Å; R–S distance 2.35 Å; energy of formation -1.212 eV/atom.